Relaxed crystal structures (computed, from a machine-learned potential, ±5 kJ/mol per atom)

CaMg14YO16
Space group P4/mmm (No. 123), 32 atoms in the conventional cell
Cell: a = 8.637 Å, c = 4.354 Å
Ca ×1 at 0.5000 0.5000 0.0000; neighbours 6 O at 2.18–2.27 Å
Y ×1 at 0.0000 0.0000 0.0000; neighbours 6 O at 2.18–2.22 Å
Mg ×2 at 0.0000 0.5000 0.0000; neighbours 6 O at 2.05–2.18 Å
Mg ×4 at 0.7537 0.5000 0.5000; neighbours 6 O at 2.13–2.19 Å
Mg ×4 at 0.7372 0.0000 0.5000; neighbours 6 O at 2.05–2.27 Å
Mg ×4 at 0.7458 0.7458 0.0000; neighbours 6 O at 2.13–2.20 Å
O ×4 at 0.5000 0.7625 0.0000; neighbours 5 Mg at 2.05–2.18 Å, 1 Ca at 2.27 Å
O ×4 at 0.0000 0.7424 0.0000; neighbours 5 Mg at 2.09–2.20 Å, 1 Y at 2.22 Å
O ×4 at 0.7502 0.7502 0.5000; neighbours 6 Mg at 2.16–2.18 Å
O ×1 at 0.5000 0.5000 0.5000; neighbours 2 Ca at 2.18 Å, 4 Mg at 2.19 Å
O ×2 at 0.0000 0.5000 0.5000; neighbours 6 Mg at 2.05–2.18 Å
O ×1 at 0.0000 0.0000 0.5000; neighbours 2 Y at 2.18 Å, 4 Mg at 2.27 Å
Volume 324.8 Å³ per formula unit, formation energy -9286 kJ/mol
Same arrangement of atoms: SrMg14FeO16, KMg14FeO16, Mg14NiNbO16, Mg14CuNbO16

---

Ca2MgPb
Space group Fm-3m (No. 225), 16 atoms in the conventional cell
Cell: a = 7.763 Å
Ca ×8 at 0.2500 0.7500 0.2500; neighbours 4 Pb at 3.36 Å, 4 Mg at 3.36 Å, 6 Ca at 3.88 Å
Mg ×4 at 0.0000 0.0000 0.5000; neighbours 8 Ca at 3.36 Å
Pb ×4 at 0.5000 0.0000 0.5000; neighbours 8 Ca at 3.36 Å
Volume 117.0 Å³ per formula unit, formation energy -151 kJ/mol
Same arrangement of atoms: Gd2CdAl, MgHo2Al, Er2CuZn, La2CdIn

---

CaMgPb
Space group Pnma (No. 62), 12 atoms in the conventional cell
Cell: a = 7.859 Å, b = 4.684 Å, c = 8.824 Å
Ca ×4 at 0.4781 0.7500 0.3183; neighbours 5 Pb at 3.26–3.38 Å, 6 Mg at 3.48–3.69 Å, 4 Ca at 3.99–4.11 Å
Mg ×4 at 0.1419 0.2500 0.4383; neighbours 4 Pb at 2.92–3.01 Å, 2 Mg at 3.41 Å, 6 Ca at 3.48–3.69 Å
Pb ×4 at 0.7642 0.2500 0.3817; neighbours 4 Mg at 2.92–3.01 Å, 5 Ca at 3.26–3.38 Å
Volume 81.2 Å³ per formula unit, formation energy -160 kJ/mol

* * *

CaMg6Sb
Space group Amm2 (No. 38), 16 atoms in the conventional cell
Cell: a = 5.294 Å, b = 6.248 Å, c = 11.774 Å
Ca ×2 at 0.0000 0.0000 0.1747
Mg ×4 at 0.0000 0.2499 0.4212
Mg ×4 at 0.5000 0.7504 0.0744
Mg ×2 at 0.5000 0.0000 0.3415
Mg ×2 at 0.5000 0.5000 0.3320
Sb ×2 at 0.0000 0.5000 0.1610
Volume 194.7 Å³ per formula unit, formation energy -102 kJ/mol

CaMg14Sb
Space group Amm2 (No. 38), 32 atoms in the conventional cell
Cell: a = 10.505 Å, b = 6.318 Å, c = 11.360 Å
Ca ×2 at 0.5000 0.5000 0.6686
Mg ×2 at 0.0000 0.5000 0.6686
Mg ×2 at 0.0000 0.0000 0.6716
Mg ×4 at 0.5000 0.7555 0.4189
Mg ×4 at 0.0000 0.7472 0.4177
Mg ×8 at 0.2401 0.7505 0.5805
Mg ×4 at 0.2427 0.0000 0.3347
Mg ×4 at 0.2557 0.5000 0.3337
Sb ×2 at 0.5000 0.0000 0.6599
Volume 377.0 Å³ per formula unit, formation energy -91 kJ/mol

Ca7Mg6Si14
Space group P6/mmm (No. 191), 27 atoms in the conventional cell
Cell: a = 12.870 Å, c = 4.183 Å
Ca ×6 at 0.1868 0.3736 0.0000
Ca ×1 at 0.0000 0.0000 0.0000
Mg ×6 at 0.5859 0.1717 0.5000
Si ×6 at 0.3563 0.0000 0.5000
Si ×6 at 0.1803 0.0000 0.5000
Si ×2 at 0.3333 0.6667 0.0000
Volume 600.1 Å³ per formula unit, formation energy -744 kJ/mol

* * *

Ca2Mg polymorphs (±0.5 kcal/mol)

A) R32, 108.0 Å³ per formula unit, relative energy 6.4 kcal/mol
   Ca: 4 Mg at 3.66–3.69 Å, 8 Ca at 3.66–3.77 Å
   Ca: 6 Ca at 3.69 Å, 6 Mg at 3.73 Å
   Mg: 9 Ca at 3.66–3.73 Å
B) I4/mmm, 105.2 Å³ per formula unit, relative energy 0.0 kcal/mol
   Ca: 4 Mg at 3.43 Å, 9 Ca at 3.91–3.97 Å
   Mg: 8 Ca at 3.43 Å
C) I4/mcm, 108.3 Å³ per formula unit, relative energy 0.2 kcal/mol
   Ca: 4 Mg at 3.46 Å, 11 Ca at 3.75–4.32 Å
   Mg: 2 Mg at 3.25 Å, 8 Ca at 3.46 Å
D) P-3m1, 109.8 Å³ per formula unit, relative energy 7.3 kcal/mol
   Ca: 12 Ca at 3.82–3.92 Å
   Ca: 3 Mg at 3.48 Å, 9 Ca at 3.82–3.92 Å
   Mg: 3 Mg at 3.18 Å, 3 Ca at 3.48 Å
E) P6_3/mmc, 109.8 Å³ per formula unit, relative energy 6.5 kcal/mol
   Ca: 3 Mg at 3.51 Å, 9 Ca at 3.82–3.92 Å
   Mg: 6 Ca at 3.51 Å
F) Cmcm, 105.9 Å³ per formula unit, relative energy 1.7 kcal/mol
   Ca: 6 Mg at 3.42–3.57 Å, 8 Ca at 3.93–4.15 Å
   Ca: 2 Mg at 3.41 Å, 10 Ca at 3.66–4.02 Å
   Mg: 8 Ca at 3.41–3.57 Å
G) Cmmm, 105.4 Å³ per formula unit, relative energy 2.3 kcal/mol
   Ca: 4 Mg at 3.44 Å, 10 Ca at 3.58–4.25 Å
   Ca: 6 Mg at 3.52–3.60 Å, 8 Ca at 3.74–4.25 Å
   Ca: 10 Ca at 3.58–4.19 Å
   Mg: 8 Ca at 3.44–3.60 Å
H) C2/m, 105.8 Å³ per formula unit, relative energy 1.3 kcal/mol
   Ca: 2 Mg at 3.47 Å, 10 Ca at 3.80–3.98 Å
   Ca: 5 Mg at 3.50–3.73 Å, 8 Ca at 3.79–3.98 Å
   Mg: 2 Mg at 3.11 Å, 7 Ca at 3.47–3.73 Å